## Crystal structures (computed, ±5 kJ/mol per atom)

### CaTb2O4
Space group Fd-3m (No. 227), 56 atoms in the conventional cell, origin choice 2
Cell: a = 9.648 Å
Ca ×8 at 0.1250 0.6250 0.1250; neighbours 4 O at 2.30 Å
Tb ×16 at 0.2500 0.0000 0.2500; neighbours 6 O at 2.30 Å
O ×32 at 0.2626 0.7626 0.2626; neighbours 3 Tb at 2.30 Å, 1 Ca at 2.30 Å
Volume 112.3 Å³ per formula unit, formation energy -2445 kJ/mol
Same arrangement of atoms: NaTi2O4, ZnTi2S4, HgCr2O4, ZnAl2Se4

---

### MgCo2Ni4O8
Space group C2 (No. 5), 30 atoms in the conventional cell
Cell: a = 7.986 Å, b = 8.034 Å, c = 6.500 Å, β = 125.51 °
Mg ×2 at 0.0000 0.3826 0.0000; neighbours 4 O at 1.96 Å
Co ×2 at 0.0000 0.1214 0.5000; neighbours 4 O at 1.95 Å
Co ×2 at 0.0000 0.8882 0.0000; neighbours 4 O at 2.07–2.12 Å
Ni ×4 at 0.7987 0.7453 0.3206; neighbours 5 O at 1.86–2.09 Å
Ni ×4 at 0.0659 0.5027 0.3672; neighbours 5 O at 1.97–2.04 Å
O ×4 at 0.9527 0.2570 0.7116; neighbours 2 Ni at 1.90–2.02 Å, 1 Co at 1.96 Å, 1 Mg at 1.96 Å
O ×4 at 0.2298 0.5128 0.7379; neighbours 3 Ni at 1.89–2.04 Å, 1 Co at 2.07 Å
O ×4 at 0.2642 0.4782 0.2752; neighbours 2 Ni at 1.89–2.00 Å, 1 Co at 1.95 Å, 1 Mg at 1.96 Å
O ×4 at 0.9863 0.7458 0.7160; neighbours 3 Ni at 1.86–2.09 Å, 1 Co at 2.12 Å
Volume 169.7 Å³ per formula unit, formation energy -1450 kJ/mol

---

### Zr2CoSi2
Space group C2/m (No. 12), 20 atoms in the conventional cell
Cell: a = 9.903 Å, b = 3.866 Å, c = 9.412 Å, β = 118.56 °
Zr ×4 at 0.1885 0.0000 0.1019; neighbours 6 Si at 2.72–2.86 Å, 2 Co at 3.10 Å, 9 Zr at 3.28–3.87 Å
Zr ×4 at 0.5029 0.5000 0.6757; neighbours 7 Si at 2.68–3.22 Å, 4 Co at 2.81–2.98 Å, 7 Zr at 3.28–3.87 Å
Co ×4 at 0.2223 0.5000 0.3747; neighbours 4 Si at 2.27–2.40 Å, 6 Zr at 2.81–3.10 Å, 2 Co at 2.89 Å
Si ×4 at 0.3576 0.0000 0.4296; neighbours 3 Co at 2.27–2.33 Å, 1 Si at 2.48 Å, 6 Zr at 2.72–3.22 Å
Si ×4 at 0.4867 0.0000 0.1226; neighbours 1 Co at 2.40 Å, 1 Si at 2.45 Å, 7 Zr at 2.68–2.86 Å
Volume 79.1 Å³ per formula unit, formation energy -450 kJ/mol

---

### TlMo6Se4S4
Space group P1 (No. 1), 15 atoms in the conventional cell
Cell: a = 6.654 Å, b = 6.692 Å, c = 6.707 Å, α = 89.02 °, β = 89.87 °, γ = 87.99 °
Tl ×1 at 0.9937 0.0002 0.0117; neighbours 4 S at 2.91–3.23 Å, 4 Se at 3.12–3.31 Å
Mo ×1 at 0.2326 0.4161 0.5564; neighbours 2 S at 2.36–2.46 Å, 3 Se at 2.54–2.63 Å, 4 Mo at 2.63–2.80 Å
Mo ×1 at 0.5622 0.2416 0.4152; neighbours 2 S at 2.41–2.47 Å, 3 Se at 2.56–2.67 Å, 4 Mo at 2.63–2.79 Å
Mo ×1 at 0.4129 0.5633 0.2302; neighbours 3 S at 2.37–2.46 Å, 2 Se at 2.55–2.63 Å, 4 Mo at 2.63–2.77 Å
Mo ×1 at 0.7721 0.5833 0.4362; neighbours 3 S at 2.37–2.59 Å, 2 Se at 2.58–2.63 Å, 4 Mo at 2.66–2.77 Å
Mo ×1 at 0.4391 0.7604 0.5783; neighbours 2 S at 2.43–2.48 Å, 3 Se at 2.57–2.68 Å, 4 Mo at 2.64–2.73 Å
Mo ×1 at 0.5889 0.4427 0.7738; neighbours 2 S at 2.36–2.57 Å, 3 Se at 2.56–2.60 Å, 4 Mo at 2.64–2.80 Å
Se ×1 at 0.3978 0.1179 0.7512; neighbours 4 Mo at 2.56–2.68 Å, 1 Tl at 3.31 Å
Se ×1 at 0.2471 0.6124 0.8764; neighbours 4 Mo at 2.54–2.63 Å, 1 Tl at 3.19 Å
Se ×1 at 0.8866 0.2478 0.6179; neighbours 4 Mo at 2.56–2.63 Å, 1 Tl at 3.16 Å
Se ×1 at 0.6077 0.8840 0.2461; neighbours 4 Mo at 2.55–2.67 Å, 1 Tl at 3.12 Å
S ×1 at 0.2430 0.2577 0.2443; neighbours 3 Mo at 2.36–2.41 Å, 1 Tl at 2.91 Å
S ×1 at 0.7619 0.7444 0.7475; neighbours 3 Mo at 2.36–2.43 Å, 1 Tl at 2.96 Å
S ×1 at 0.7317 0.3971 0.1273; neighbours 4 Mo at 2.46–2.57 Å, 1 Tl at 3.23 Å
S ×1 at 0.1229 0.7312 0.3876; neighbours 4 Mo at 2.45–2.59 Å, 1 Tl at 3.18 Å
Volume 298.4 Å³ per formula unit, formation energy -933 kJ/mol